Crystal structures (computed, from a machine-learned potential, ±0.03 eV/atom)

Na2LiMnF6
Space group I4/mmm (No. 139), 20 atoms in the conventional cell
Cell: a = 5.342 Å, c = 7.969 Å
Na ×4 at 0.0000 0.5000 0.7500
Li ×2 at 0.0000 0.0000 0.5000
Mn ×2 at 0.5000 0.5000 0.5000
F ×8 at 0.2436 0.7564 0.0000
F ×4 at 0.5000 0.5000 0.7552
Volume 113.7 Å³ per formula unit, formation energy −2.927 eV/atom
Same arrangement of atoms: Rb2CuPdF6, K2LiMnF6, Sr2MnNbO6, Cs2AgNbF6

---

Li4Mn3O3F9
Space group P1 (No. 1), 19 atoms in the conventional cell
Cell: a = 5.430 Å, b = 5.735 Å, c = 6.177 Å, α = 98.65 °, β = 99.20 °, γ = 96.63 °
Li ×1 at 0.8820 0.6761 0.4578
Li ×1 at 0.6980 0.3892 0.8648
Li ×1 at 0.3983 0.8578 0.6656
Li ×1 at 0.1551 0.3654 0.6282
Mn ×1 at 0.5896 0.1512 0.3297
Mn ×1 at 0.3475 0.6187 0.1452
Mn ×1 at 0.9944 0.9987 0.0014
O ×1 at 0.8927 0.0987 0.2506
O ×1 at 0.5641 0.3983 0.1930
O ×1 at 0.3232 0.9530 0.1269
F ×1 at 0.9072 0.6875 0.0235
F ×1 at 0.8095 0.3757 0.5779
F ×1 at 0.6146 0.8441 0.4328
F ×1 at 0.3686 0.1795 0.5307
F ×1 at 0.6836 0.0385 0.8538
F ×1 at 0.1931 0.5941 0.3960
F ×1 at 0.4155 0.5881 0.8484
F ×1 at 0.0704 0.8838 0.7179
F ×1 at 0.0927 0.3016 0.9561
Volume 185.8 Å³ per formula unit, formation energy −2.602 eV/atom

---

LiMn7O3F9
Space group P1 (No. 1), 20 atoms in the conventional cell
Cell: a = 6.218 Å, b = 6.283 Å, c = 6.306 Å, α = 90.30 °, β = 90.63 °, γ = 90.07 °
Li ×1 at 0.4899 0.5081 0.5113
Mn ×1 at 0.9371 0.4339 0.2450
Mn ×1 at 0.5662 0.7360 0.0613
Mn ×1 at 0.7611 0.0736 0.5474
Mn ×1 at 0.0123 0.9697 0.0295
Mn ×1 at 0.2556 0.9614 0.4142
Mn ×1 at 0.4312 0.2318 0.9464
Mn ×1 at 0.0427 0.5720 0.7542
O ×1 at 0.8841 0.6676 0.0288
O ×1 at 0.9714 0.1210 0.3163
O ×1 at 0.3408 0.9578 0.0975
F ×1 at 0.5565 0.4188 0.2015
F ×1 at 0.7962 0.4318 0.5726
F ×1 at 0.5771 0.8076 0.4458
F ×1 at 0.4308 0.1921 0.5908
F ×1 at 0.7141 0.0675 0.8763
F ×1 at 0.1814 0.5933 0.4340
F ×1 at 0.4007 0.5588 0.8163
F ×1 at 0.0541 0.9034 0.6849
F ×1 at 0.0969 0.2939 0.9260
Volume 246.4 Å³ per formula unit, formation energy −2.666 eV/atom